Crystal structures of Sr4GeN4 (computed, from a machine-learned potential, ±1.4 kcal/mol)

1) C2/c, 161.9 Å³ per formula unit, relative energy 0.0 kcal/mol; a = 6.687 Å, b = 11.868 Å, c = 8.478 Å, β = 105.8 °
   Sr (0.265, 0.146, 0.866): 5 N at 2.50–2.82 Å
   Sr (0.852, 0.113, 0.058): 5 N at 2.46–2.80 Å
   Ge (0.500, 0.124, 0.250): 4 N at 1.91 Å
   N (0.453, 0.230, 0.408): 1 Ge at 1.92 Å, 5 Sr at 2.46–2.80 Å
   N (0.252, 0.039, 0.160): 1 Ge at 1.91 Å, 5 Sr at 2.54–2.82 Å
2) Pnna, 172.8 Å³ per formula unit, relative energy 19.7 kcal/mol; a = 6.044 Å, b = 11.687 Å, c = 9.783 Å
   Sr (0.615, 0.870, 0.602): 5 N at 2.51–3.27 Å
   Sr (0.250, 0.000, 0.075): 6 N at 2.58–3.24 Å
   Sr (0.140, 0.750, 0.750): 4 N at 2.44–2.47 Å
   Ge (0.250, 0.000, 0.756): 4 N at 1.92–1.95 Å
   N (0.015, 0.930, 0.649): 1 Ge at 1.95 Å, 5 Sr at 2.44–3.24 Å
   N (0.401, 0.615, 0.640): 1 Ge at 1.92 Å, 5 Sr at 2.47–3.27 Å

* * *

Crystal structures of Sr4IrN4 (±7 meV/atom)

1) Pnma, 179.5 Å³ per formula unit, energy above the lowest 118 meV/atom; a = 13.964 Å, b = 3.640 Å, c = 14.121 Å
   Sr: 4 to 6 N at 2.43–2.82 Å
   N: 1 N at 1.28–1.29 Å, 5 Sr at 2.43–2.82 Å

2) P-1, 158.9 Å³ per formula unit, energy above the lowest 0 meV/atom; a = 6.204 Å, b = 6.284 Å, c = 8.957 Å, α = 88.9 °, β = 71.7 °, γ = 74.0 °
   Sr: 5 to 6 N at 2.52–3.30 Å
   Ir: 4 N at 1.88–2.09 Å
   N: 1 Ir at 1.88–2.09 Å, 5 to 6 Sr at 2.52–3.30 Å

* * *

Crystal structures of Sr4LaCl11 (±10 kJ/mol)

1) P2_1/m, 428.2 Å³ per formula unit, energy above the lowest 0.0 kJ/mol
   Sr: 8 to 9 Cl at 2.91–3.75 Å
   La: 11 Cl at 2.84–3.84 Å
   Cl: 0 to 4 Sr at 2.91–3.75 Å, 0 to 4 La at 2.84–3.84 Å

2) Imm2, 428.9 Å³ per formula unit, energy above the lowest 9.2 kJ/mol
   Sr: 8 to 9 Cl at 2.87–3.74 Å
   La: 10 Cl at 2.83–3.82 Å
   Cl: 2 to 4 Sr at 2.87–3.74 Å, 0 to 2 La at 2.83–3.82 Å